Relaxed crystal structures (calculated, from a machine-learned potential, ±1.2 kcal/mol per atom)

Na10Mg6Hf2Si3S9O48
Space group P1 (No. 1), 234 atoms in the conventional cell
Cell: a = 8.832 Å, b = 15.248 Å, c = 21.808 Å, α = 90.12 °, β = 90.21 °, γ = 90.22 °
Na: neighbours 5 to 9 O at 2.21–3.04 Å
Hf: neighbours 6 O at 1.91–2.22 Å
Mg: neighbours 6 O at 1.88–2.37 Å
Si: neighbours 4 O at 1.58–1.70 Å
S: neighbours 4 O at 1.44–1.52 Å
O: neighbours 0 to 1 Si at 1.58–1.70 Å, 0 to 1 Mg at 1.88–2.37 Å, 0 to 3 Na at 2.21–3.04 Å, 0 to 1 S at 1.44–1.52 Å, 0 to 1 Hf at 1.91–2.22 Å
Volume 979.0 Å³ per formula unit, formation energy -4291 kcal/mol

---

W11Ni2C4
Space group Cm (No. 8), 68 atoms in the conventional cell
Cell: a = 13.856 Å, b = 7.997 Å, c = 7.995 Å, β = 90.03 °
Ni ×2 at 0.0279 0.5000 0.9987
Ni ×4 at 0.2687 0.2017 0.5038
Ni ×2 at 0.4629 0.0000 0.5050
W ×4 at 0.0562 0.8229 0.9851
W ×2 at 0.3883 0.5000 0.9870
W ×4 at 0.4417 0.6764 0.4852
W ×2 at 0.1209 0.0000 0.4841
W ×2 at 0.0032 0.0000 0.2410
W ×2 at 0.0028 0.0000 0.7297
W ×4 at 0.1042 0.6861 0.6742
W ×2 at 0.2933 0.5000 0.6840
W ×4 at 0.3982 0.8169 0.7898
W ×2 at 0.2097 0.0000 0.7928
W ×4 at 0.3970 0.8140 0.1786
W ×2 at 0.2094 0.0000 0.1706
W ×4 at 0.1036 0.6838 0.3047
W ×2 at 0.2925 0.5000 0.3025
W ×4 at 0.2286 0.3168 0.9988
C ×2 at 0.1578 0.5000 0.1325
C ×2 at 0.3327 0.0000 0.6110
C ×4 at 0.2545 0.2377 0.2604
C ×2 at 0.4909 0.0000 0.2601
C ×4 at 0.2468 0.2590 0.7430
C ×2 at 0.0094 0.5000 0.7539
Volume 221.5 Å³ per formula unit, formation energy 105 kcal/mol

---

RhF3
Space group R-3c (No. 167), 24 atoms in the conventional cell
Cell: a = 4.840 Å, c = 13.456 Å
Rh ×6 at 0.3333 0.6667 0.1667
F ×18 at 0.3325 0.9991 0.0833
Volume 45.5 Å³ per formula unit, formation energy -152 kcal/mol
Same arrangement of atoms: Cr3O, RuF3, InF3, AlH3

---

La12Re5C15
Space group P-62m (No. 189), 32 atoms in the conventional cell
Cell: a = 11.133 Å, c = 5.438 Å
La ×3 at 0.7961 0.0000 0.0000
La ×6 at 0.2722 0.4585 0.5000
La ×3 at 0.4186 0.0000 0.0000
Re ×3 at 0.1518 0.0000 0.5000
Re ×2 at 0.3333 0.6667 0.0000
C ×3 at 0.3259 0.0000 0.5000
C ×3 at 0.7954 0.0000 0.5000
C ×3 at 0.4471 0.0000 0.5000
C ×6 at 0.2860 0.4768 0.0000
Volume 583.7 Å³ per formula unit, formation energy -228 kcal/mol
Same arrangement of atoms: Er12Mn5C15, Er12Re5C15, Dy12Re5C15, Tb12Re5C15

---

Relaxed crystal structure (±3 kJ/mol per atom)

### Na15Mg10Ta2P9S9O72
Space group P1 (No. 1), 117 atoms in the conventional cell
Cell: a = 8.750 Å, b = 8.758 Å, c = 21.560 Å, α = 89.33 °, β = 89.71 °, γ = 60.04 °
Na: neighbours 6 to 8 O at 2.29–3.02 Å
Mg: neighbours 6 O at 1.92–2.30 Å
Ta: neighbours 6 O at 1.88–2.09 Å
P: neighbours 4 O at 1.49–1.63 Å
S: neighbours 4 O at 1.44–1.52 Å
O: neighbours 0 to 1 P at 1.49–1.63 Å, 0 to 1 Mg at 1.92–2.30 Å, 0 to 3 Na at 2.29–3.02 Å, 0 to 1 S at 1.44–1.52 Å, 0 to 1 Ta at 1.88–2.09 Å
Volume 1431.3 Å³ per formula unit, formation energy -27886 kJ/mol